Crystal structures (calculated, ±5 kJ/mol per atom)

### NiCl2O4
Space group P1 (No. 1), 28 atoms in the conventional cell
Cell: a = 6.729 Å, b = 7.284 Å, c = 10.759 Å, α = 96.93 °, β = 92.07 °, γ = 94.17 °
Ni ×1 at 0.6409 0.1991 0.7196; neighbours 2 O at 1.94–2.03 Å, 3 Cl at 2.16–2.22 Å
Ni ×1 at 0.8861 0.7580 0.1818; neighbours 2 O at 1.64–1.87 Å, 2 Cl at 2.13–2.24 Å
Ni ×1 at 0.4067 0.9513 0.4541; neighbours 2 O at 1.87–1.99 Å, 2 Cl at 2.21–2.41 Å
Ni ×1 at 0.1125 0.0328 0.7312; neighbours 3 O at 1.99–2.08 Å, 3 Cl at 2.34–2.41 Å
Cl ×1 at 0.8359 0.3981 0.6398; neighbours 1 Ni at 2.16 Å
Cl ×1 at 0.6584 0.9056 0.1061; neighbours 1 Ni at 2.13 Å
Cl ×1 at 0.2172 0.7966 0.5765; neighbours 2 Ni at 2.21–2.41 Å
Cl ×1 at 0.4264 0.0588 0.8351; neighbours 2 Ni at 2.21–2.34 Å
Cl ×1 at 0.8287 0.2444 0.8959; neighbours 1 O at 1.59 Å, 1 Ni at 2.22 Å
Cl ×1 at 0.8317 0.8598 0.3814; neighbours 1 O at 1.62 Å, 1 Ni at 2.24 Å
Cl ×1 at 0.3012 0.7771 0.2545; neighbours 1 O at 1.67 Å, 1 Ni at 2.41 Å
Cl ×1 at 0.2375 0.2682 0.6096; neighbours 1 O at 1.69 Å, 1 Ni at 2.40 Å
O ×1 at 0.7847 0.8415 0.7439; neighbours 2 O at 1.30–1.43 Å
O ×1 at 0.5217 0.4013 0.0812; neighbours 1 O at 1.21 Å
O ×1 at 0.0897 0.2485 0.3183; neighbours 1 O at 1.21 Å
O ×1 at 0.3165 0.6158 0.8793; neighbours 1 O at 1.21 Å
O ×1 at 0.4579 0.1811 0.5748; neighbours 1 Cl at 1.69 Å, 2 Ni at 1.94–1.99 Å
O ×1 at 0.0828 0.6641 0.2775; neighbours 1 Cl at 1.67 Å, 1 Ni at 1.87 Å
O ×1 at 0.6672 0.0089 0.4088; neighbours 1 Cl at 1.62 Å, 1 Ni at 1.87 Å
O ×1 at 0.0552 0.2389 0.8600; neighbours 1 Cl at 1.59 Å, 1 Ni at 1.99 Å
O ×1 at 0.6231 0.4129 0.3560; neighbours 1 O at 1.21 Å
O ×1 at 0.9444 0.6523 0.0458; neighbours 1 Ni at 1.64 Å
O ×1 at 0.5036 0.4931 0.4186; neighbours 1 O at 1.21 Å
O ×1 at 0.9487 0.8313 0.8090; neighbours 1 O at 1.30 Å, 1 Ni at 2.05 Å
O ×1 at 0.4699 0.5702 0.8346; neighbours 1 O at 1.21 Å
O ×1 at 0.9790 0.2533 0.2283; neighbours 1 O at 1.21 Å
O ×1 at 0.3578 0.3485 0.1102; neighbours 1 O at 1.21 Å
O ×1 at 0.8144 0.9888 0.6682; neighbours 1 O at 1.43 Å, 2 Ni at 2.03–2.08 Å
Volume 130.4 Å³ per formula unit, formation energy -108 kJ/mol

### Li4TiV8O18
Space group P1 (No. 1), 62 atoms in the conventional cell
Cell: a = 2.908 Å, b = 9.184 Å, c = 23.157 Å, α = 90.64 °, β = 90.08 °, γ = 90.09 °
Li: neighbours 4 to 6 O at 1.91–2.49 Å
Ti: neighbours 6 O at 1.83–2.11 Å
V: neighbours 6 O at 1.72–2.14 Å, 0 to 1 V at 2.88 Å
O: neighbours 0 to 4 V at 1.72–2.14 Å, 0 to 2 Ti at 1.83–2.11 Å, 0 to 2 Li at 1.91–2.49 Å
Volume 309.2 Å³ per formula unit, formation energy -7546 kJ/mol

### KCuO
Space group P4/mmm (No. 123), 3 atoms in the conventional cell
Cell: a = 3.953 Å, c = 3.590 Å
K ×1 at 0.5000 0.5000 0.0000; neighbours 4 O at 2.79 Å
Cu ×1 at 0.0000 0.0000 0.5000; neighbours 2 O at 1.79 Å
O ×1 at 0.0000 0.0000 0.0000; neighbours 2 Cu at 1.79 Å, 4 K at 2.79 Å
Volume 56.1 Å³ per formula unit, formation energy -311 kJ/mol

### ZnH4SeO6
Space group Pbca (No. 61), 96 atoms in the conventional cell
Cell: a = 8.963 Å, b = 10.259 Å, c = 10.198 Å
Zn ×8 at 0.8412 0.3277 0.3714; neighbours 6 O at 2.02–2.17 Å
H ×8 at 0.3290 0.9145 0.3212; neighbours 1 O at 0.98 Å
H ×8 at 0.8192 0.4798 0.9499; neighbours 1 O at 0.97 Å
H ×8 at 0.3778 0.9053 0.9625; neighbours 1 O at 0.97 Å
H ×8 at 0.3084 0.3313 0.3728; neighbours 1 O at 0.97 Å
Se ×8 at 0.9649 0.8630 0.8472; neighbours 4 O at 1.63 Å
O ×8 at 0.8422 0.5723 0.9508; neighbours 2 H at 0.97 Å, 1 Zn at 2.10 Å
O ×8 at 0.5101 0.1927 0.1987; neighbours 1 Se at 1.63 Å, 1 Zn at 2.17 Å
O ×8 at 0.9206 0.2149 0.0547; neighbours 1 Se at 1.64 Å, 1 Zn at 2.05 Å
O ×8 at 0.7758 0.1068 0.6938; neighbours 2 H at 0.97 Å, 1 Zn at 2.02 Å
O ×8 at 0.5001 0.5192 0.8570; neighbours 1 Se at 1.64 Å, 1 Zn at 2.12 Å
O ×8 at 0.7915 0.8404 0.8927; neighbours 1 Se at 1.64 Å, 1 Zn at 2.11 Å
Volume 117.2 Å³ per formula unit, formation energy -1358 kJ/mol

### KHC3N6
Space group P-1 (No. 2), 22 atoms in the conventional cell
Cell: a = 4.101 Å, b = 8.681 Å, c = 8.942 Å, α = 81.97 °, β = 80.55 °, γ = 83.56 °
K ×2 at 0.8819 0.9349 0.7905; neighbours 7 N at 2.82–3.25 Å
H ×2 at 0.8839 0.4514 0.7437; neighbours 1 N at 1.03 Å
C ×2 at 0.5681 0.8095 0.4807; neighbours 2 N at 1.17–1.32 Å
C ×2 at 0.4040 0.6182 0.6679; neighbours 3 N at 1.27–1.41 Å
C ×2 at 0.6671 0.2960 0.9115; neighbours 2 N at 1.17–1.31 Å
N ×2 at 0.6047 0.8749 0.3563; neighbours 1 C at 1.17 Å, 2 K at 2.82–2.85 Å
N ×2 at 0.5469 0.7501 0.6255; neighbours 2 C at 1.32 Å, 2 K at 2.91–3.25 Å
N ×2 at 0.2505 0.5124 0.6335; neighbours 1 C at 1.27 Å
N ×2 at 0.3738 0.5195 0.8076; neighbours 1 N at 1.39 Å, 1 C at 1.41 Å
N ×2 at 0.6741 0.1784 0.9925; neighbours 1 C at 1.17 Å, 3 K at 2.88–2.93 Å
N ×2 at 0.6730 0.4290 0.8212; neighbours 1 H at 1.03 Å, 1 C at 1.31 Å, 1 N at 1.39 Å
Volume 154.8 Å³ per formula unit, formation energy 410 kJ/mol

### CrP4O12
Space group C2/m (No. 12), 68 atoms in the conventional cell
Cell: a = 16.663 Å, b = 12.392 Å, c = 5.068 Å, β = 102.26 °
Cr ×4 at 0.2500 0.7500 0.5000; neighbours 6 O at 1.82–1.93 Å
P ×8 at 0.3065 0.3797 0.0312; neighbours 4 O at 1.49–1.57 Å
P ×8 at 0.0806 0.7218 0.6715; neighbours 4 O at 1.44–1.62 Å
O ×4 at 0.0000 0.7769 0.5000; neighbours 2 P at 1.59 Å
O ×8 at 0.2457 0.6603 0.1869; neighbours 1 P at 1.49 Å, 1 Cr at 1.93 Å
O ×8 at 0.9298 0.3770 0.1907; neighbours 1 P at 1.44 Å
O ×8 at 0.1084 0.1766 0.8724; neighbours 2 P at 1.56–1.62 Å
O ×8 at 0.8588 0.7240 0.5211; neighbours 1 P at 1.55 Å, 1 Cr at 1.82 Å
O ×8 at 0.2798 0.3745 0.7304; neighbours 1 P at 1.50 Å, 1 Cr at 1.93 Å
O ×4 at 0.6698 0.5000 0.8882; neighbours 2 P at 1.57 Å
Volume 255.6 Å³ per formula unit, formation energy -3647 kJ/mol

### Dy6Fe23
Space group Fm-3m (No. 225), 116 atoms in the conventional cell
Cell: a = 11.987 Å
Dy ×24 at 0.5000 0.0000 0.2076; neighbours 13 Fe at 2.91–3.51 Å, 4 Dy at 3.52 Å
Fe ×4 at 0.5000 0.5000 0.0000; neighbours 8 Fe at 2.53 Å, 6 Dy at 3.51 Å
Fe ×24 at 0.7500 0.7500 0.0000; neighbours 8 Fe at 2.45–2.62 Å, 4 Dy at 3.04 Å
Fe ×32 at 0.6217 0.1217 0.3783; neighbours 10 Fe at 2.53–2.92 Å, 3 Dy at 2.91 Å
Fe ×32 at 0.8244 0.3244 0.1756; neighbours 9 Fe at 2.45–2.60 Å, 3 Dy at 3.00 Å
Volume 430.6 Å³ per formula unit, formation energy -103 kJ/mol

### Zn3Pb3As2TeO14
Space group P321 (No. 150), 23 atoms in the conventional cell
Cell: a = 8.528 Å, c = 5.211 Å
Zn ×3 at 0.2445 0.0000 0.5000; neighbours 4 O at 1.94–1.98 Å
Te ×1 at 0.0000 0.0000 0.0000; neighbours 6 O at 1.91 Å
As ×2 at 0.3333 0.6667 0.5445; neighbours 4 O at 1.67–1.69 Å
Pb ×3 at 0.6044 0.0000 0.0000; neighbours 8 O at 2.33–3.03 Å
O ×6 at 0.5395 0.7337 0.6734; neighbours 1 As at 1.69 Å, 1 Zn at 1.98 Å, 2 Pb at 2.66–3.03 Å
O ×6 at 0.1231 0.2112 0.2111; neighbours 1 Te at 1.91 Å, 1 Zn at 1.94 Å, 1 Pb at 2.33 Å
O ×2 at 0.6667 0.3333 0.7752; neighbours 1 As at 1.67 Å, 3 Pb at 2.87 Å
Volume 328.2 Å³ per formula unit, formation energy -3449 kJ/mol